Relaxed crystal structures (calculated, from a machine-learned potential, ±1.2 kcal/mol per atom)

Na3Li3Mn2C2P2O14
Space group P1 (No. 1), 26 atoms in the conventional cell
Cell: a = 5.068 Å, b = 6.657 Å, c = 8.748 Å, α = 98.74 °, β = 90.81 °, γ = 91.56 °
Na ×1 at 0.6994 0.1662 0.9120; neighbours 6 O at 2.20–2.89 Å
Na ×1 at 0.2521 0.5392 0.7684; neighbours 6 O at 2.35–2.52 Å
Na ×1 at 0.7459 0.4729 0.2415; neighbours 7 O at 2.28–2.96 Å
Li ×1 at 0.1984 0.0852 0.6939; neighbours 4 O at 1.93–2.01 Å
Li ×1 at 0.7945 0.9218 0.2960; neighbours 4 O at 1.94–2.02 Å
Li ×1 at 0.3145 0.8485 0.0963; neighbours 4 O at 1.95–2.23 Å
Mn ×1 at 0.7854 0.7692 0.6399; neighbours 5 O at 2.08–2.16 Å
Mn ×1 at 0.2127 0.2261 0.3472; neighbours 6 O at 2.07–2.42 Å
P ×1 at 0.7064 0.2550 0.5719; neighbours 4 O at 1.52–1.55 Å
P ×1 at 0.2936 0.7453 0.4193; neighbours 4 O at 1.52–1.55 Å
C ×1 at 0.7773 0.7692 0.9733; neighbours 3 O at 1.27–1.30 Å
C ×1 at 0.2224 0.2233 0.0378; neighbours 3 O at 1.27–1.30 Å
O ×1 at 0.2598 0.2477 0.8972; neighbours 1 C at 1.28 Å, 1 Li at 1.95 Å, 3 Na at 2.31–2.89 Å
O ×1 at 0.0242 0.7661 0.9495; neighbours 1 C at 1.27 Å, 1 Li at 1.95 Å, 1 Na at 2.35 Å
O ×1 at 0.6137 0.7979 0.8633; neighbours 1 C at 1.30 Å, 1 Mn at 2.13 Å, 2 Na at 2.45–2.52 Å
O ×1 at 0.8119 0.0931 0.6636; neighbours 1 P at 1.54 Å, 1 Li at 1.98 Å, 1 Mn at 2.13 Å, 1 Na at 2.24 Å
O ×1 at 0.8122 0.4612 0.6525; neighbours 1 P at 1.52 Å, 1 Mn at 2.08 Å, 1 Na at 2.45 Å
O ×1 at 0.4010 0.2495 0.5711; neighbours 1 P at 1.55 Å, 1 Li at 1.93 Å, 1 Mn at 2.15 Å, 1 Na at 2.52 Å
O ×1 at 0.1995 0.7961 0.5877; neighbours 1 P at 1.55 Å, 1 Li at 2.01 Å, 1 Mn at 2.16 Å, 1 Na at 2.52 Å
O ×1 at 0.7956 0.2098 0.4029; neighbours 1 P at 1.54 Å, 1 Li at 2.00 Å, 1 Mn at 2.18 Å, 1 Na at 2.43 Å
O ×1 at 0.5985 0.7558 0.4237; neighbours 1 P at 1.54 Å, 1 Li at 1.95 Å, 1 Mn at 2.09 Å, 1 Na at 2.42 Å
O ×1 at 0.1961 0.5354 0.3442; neighbours 1 P at 1.52 Å, 1 Mn at 2.07 Å, 2 Na at 2.44–2.96 Å
O ×1 at 0.1892 0.8995 0.3189; neighbours 1 P at 1.55 Å, 2 Li at 2.02–2.04 Å, 1 Mn at 2.15 Å
O ×1 at 0.4198 0.1792 0.1225; neighbours 1 C at 1.30 Å, 1 Mn at 2.23 Å, 1 Li at 2.23 Å, 2 Na at 2.33–2.61 Å
O ×1 at 0.9971 0.2361 0.0998; neighbours 1 C at 1.27 Å, 2 Na at 2.20–2.28 Å, 1 Mn at 2.42 Å
O ×1 at 0.6789 0.7505 0.1054; neighbours 1 C at 1.29 Å, 2 Li at 1.94–1.98 Å, 1 Na at 2.37 Å
Volume 291.5 Å³ per formula unit, formation energy −1387 kcal/mol

Rb2Na2Al3Ge3O12
Space group Pmn2_1 (No. 31), 44 atoms in the conventional cell
Cell: a = 15.542 Å, b = 8.387 Å, c = 5.272 Å
Rb ×4 at 0.2593 0.3211 0.8155; neighbours 6 O at 2.85–3.35 Å
Na ×2 at 0.0000 0.1928 0.7991; neighbours 5 O at 2.31–2.48 Å
Na ×2 at 0.0000 0.8179 0.2980; neighbours 5 O at 2.32–2.48 Å
Al ×2 at 0.0000 0.3963 0.3381; neighbours 4 O at 1.75 Å
Al ×4 at 0.1415 0.8979 0.8198; neighbours 4 O at 1.74–1.77 Å
Ge ×2 at 0.0000 0.6120 0.8386; neighbours 4 O at 1.75 Å
Ge ×4 at 0.3584 0.8892 0.8200; neighbours 4 O at 1.73–1.76 Å
O ×4 at 0.4112 0.7208 0.9336; neighbours 1 Ge at 1.74 Å, 1 Al at 1.77 Å, 1 Na at 2.48 Å, 1 Rb at 3.35 Å
O ×4 at 0.1135 0.9433 0.5042; neighbours 1 Al at 1.76 Å, 1 Ge at 1.76 Å, 1 Na at 2.32 Å, 1 Rb at 3.13 Å
O ×2 at 0.0000 0.5756 0.5123; neighbours 1 Ge at 1.75 Å, 1 Al at 1.76 Å, 1 Na at 2.33 Å
O ×4 at 0.2496 0.8465 0.8459; neighbours 1 Ge at 1.73 Å, 1 Al at 1.74 Å, 2 Rb at 2.85–3.13 Å
O ×4 at 0.3853 0.9332 0.5048; neighbours 1 Ge at 1.75 Å, 1 Al at 1.77 Å, 1 Na at 2.34 Å, 1 Rb at 3.26 Å
O ×2 at 0.0000 0.4343 0.0110; neighbours 1 Ge at 1.75 Å, 1 Al at 1.75 Å, 1 Na at 2.31 Å
O ×4 at 0.0882 0.7285 0.9335; neighbours 1 Al at 1.75 Å, 1 Ge at 1.76 Å, 1 Na at 2.48 Å, 1 Rb at 3.14 Å
Volume 343.6 Å³ per formula unit, formation energy −1249 kcal/mol

Mg7Cr
Space group P-6m2 (No. 187), 8 atoms in the conventional cell
Cell: a = 6.284 Å, c = 5.030 Å
Mg ×3 at 0.1662 0.3324 0.0000; neighbours 10 Mg at 3.10–3.15 Å, 2 Cr at 3.14 Å
Mg ×3 at 0.8286 0.1714 0.5000; neighbours 10 Mg at 3.05–3.23 Å, 2 Cr at 3.07 Å
Mg ×1 at 0.3333 0.6667 0.5000; neighbours 12 Mg at 3.10–3.14 Å
Cr ×1 at 0.6667 0.3333 0.0000; neighbours 12 Mg at 3.07–3.14 Å
Volume 172.0 Å³ per formula unit, formation energy 23 kcal/mol